# Crystal structures (calculated, ±5 kJ/mol per atom)

Li2Se2O7
Space group Pnma (No. 62), 44 atoms in the conventional cell
Cell: a = 13.729 Å, b = 8.369 Å, c = 5.018 Å
Li ×8; neighbours 5 O at 1.94–2.08 Å
Se ×4; neighbours 4 O at 1.60–1.81 Å
Se ×4; neighbours 4 O at 1.61–1.75 Å
O ×8; neighbours 1 Se at 1.60 Å, 1 Li at 1.94 Å
O ×4; neighbours 1 Se at 1.61 Å, 2 Li at 2.04 Å
O ×8; neighbours 1 Se at 1.61 Å, 2 Li at 2.03–2.08 Å
O ×4; neighbours 1 Se at 1.61 Å, 2 Li at 2.05 Å
O ×4; neighbours 2 Se at 1.75–1.81 Å
Volume 144.1 Å³ per formula unit, formation energy -1364 kJ/mol

ZrFe6Ge6
Space group P6/mmm (No. 191), 13 atoms in the conventional cell
Cell: a = 5.051 Å, c = 8.072 Å
Zr ×1; neighbours 8 Ge at 2.76–2.92 Å, 12 Fe at 3.23 Å
Fe ×6; neighbours 6 Ge at 2.49–2.63 Å, 4 Fe at 2.53 Å, 2 Zr at 3.23 Å
Ge ×2; neighbours 6 Fe at 2.49 Å, 3 Zr at 2.92 Å
Ge ×2; neighbours 1 Ge at 2.56 Å, 6 Fe at 2.63 Å, 1 Zr at 2.76 Å
Ge ×2; neighbours 6 Fe at 2.49 Å
Volume 178.4 Å³ per formula unit, formation energy -318 kJ/mol

K2Zn3Se4O12
Space group C2/c (No. 15), 84 atoms in the conventional cell
Cell: a = 11.330 Å, b = 8.605 Å, c = 13.618 Å, β = 93.23 °
K ×8; neighbours 7 O at 2.67–2.98 Å
Zn ×8; neighbours 4 O at 1.95–1.97 Å
Zn ×4; neighbours 6 O at 2.05–2.29 Å
Se ×8; neighbours 3 O at 1.68–1.72 Å
Se ×8; neighbours 3 O at 1.68–1.70 Å
O ×8; neighbours 1 Se at 1.68 Å, 1 Zn at 2.08 Å, 1 K at 2.73 Å
O ×8; neighbours 1 Se at 1.70 Å, 1 Zn at 1.95 Å, 1 K at 2.86 Å
O ×8; neighbours 1 Se at 1.72 Å, 2 Zn at 1.96–2.29 Å, 1 K at 2.90 Å
O ×8; neighbours 1 Se at 1.68 Å, 1 Zn at 2.05 Å, 1 K at 2.67 Å
O ×8; neighbours 1 Se at 1.70 Å, 1 Zn at 1.96 Å, 2 K at 2.70–2.98 Å
O ×8; neighbours 1 Se at 1.70 Å, 1 Zn at 1.97 Å, 1 K at 2.78 Å
Volume 331.4 Å³ per formula unit, formation energy -2964 kJ/mol

* * *

# Crystal structures (±0.03 eV per atom)

SrCeAlO4
Space group I4mm (No. 107), 14 atoms in the conventional cell
Cell: a = 3.728 Å, c = 12.390 Å
Sr ×2 at 0.5000 0.5000 0.1426
Ce ×2 at 0.0000 0.0000 0.3585
Al ×2 at 0.0000 0.0000 0.0052
O ×4 at 0.0000 0.5000 0.4952
O ×2 at 0.5000 0.5000 0.3388
O ×2 at 0.0000 0.0000 0.1646
Volume 86.1 Å³ per formula unit, formation energy -24.96 eV per formula unit
Same arrangement of atoms: SrNdGaO4, CaNdAlO4, CaLaFeO4, SrPrAlO4

VO2
Space group P1 (No. 1), 102 atoms in the conventional cell
Cell: a = 9.890 Å, b = 11.123 Å, c = 11.478 Å, α = 86.44 °, β = 86.67 °, γ = 86.66 °
V: neighbours 4 to 7 O at 1.58–2.68 Å, 0 to 2 V at 2.67–2.87 Å
O: neighbours 1 to 4 V at 1.58–2.68 Å
Volume 36.9 Å³ per formula unit, formation energy -6.94 eV per formula unit